# Crystal structures (calculated, ±1.2 kcal/mol per atom)

Zn2Ge5N8
Space group Pbca (No. 61), 120 atoms in the conventional cell
Cell: a = 10.248 Å, b = 13.903 Å, c = 11.078 Å
Zn ×8 at 0.8732 0.5140 0.9190
Zn ×8 at 0.8992 0.5427 0.6506
Ge ×8 at 0.7663 0.3430 0.5988
Ge ×8 at 0.7615 0.2203 0.8342
Ge ×8 at 0.0222 0.3400 0.7458
Ge ×8 at 0.9985 0.2824 0.0137
Ge ×8 at 0.8590 0.4577 0.1731
N ×8 at 0.7477 0.5277 0.0708
N ×8 at 0.9587 0.4052 0.0521
N ×8 at 0.7324 0.4003 0.2703
N ×8 at 0.0193 0.4707 0.7470
N ×8 at 0.8605 0.2047 0.9722
N ×8 at 0.1064 0.2796 0.6212
N ×8 at 0.8494 0.3057 0.7378
N ×8 at 0.1026 0.2909 0.8797
Volume 197.3 Å³ per formula unit, formation energy −25 kcal/mol

Zn4GeN4
Space group Pnna (No. 52), 36 atoms in the conventional cell
Cell: a = 5.250 Å, b = 10.832 Å, c = 7.957 Å
Zn ×8 at 0.7066 0.8625 0.6276
Zn ×4 at 0.2500 0.0000 0.0480
Zn ×4 at 0.2489 0.7500 0.7500
Ge ×4 at 0.2500 0.0000 0.7046
N ×8 at 0.0739 0.8722 0.6027
N ×8 at 0.4795 0.5955 0.6658
Volume 113.1 Å³ per formula unit, formation energy 1 kcal/mol